# Ga bromides (calculated, ±0.03 eV per atom of the compound)

compound,Br per Ga,formation energy per Ga (eV),formation energy per Br (eV)
GaBr2,2.00,-2.69,-1.34
GaBr3,3.00,-3.87,-1.29

2 GaBr2 + Br2 -> 2 GaBr3: -2.36 ± 0.16 eV, or -1.18 per Br


# Reactions of solids, 0 K

4 GaBr3 + 3 ZrI4 ⟶ 4 GaI3 + 3 ZrBr4   -0.01 ± 0.2 eV
2 Al2Se3 + 3 HfS2 ⟶ 2 Al2S3 + 3 HfSe2   -0.49 ± 0.6 eV
Na2Te + Cs2Se ⟶ Na2Se + Cs2Te   -0.27 ± 0.18 eV
Al2S3 + 2 LuF3 ⟶ 2 AlF3 + Lu2S3   -1.59 ± 0.3 eV
La2Se3 + Gd2S3 ⟶ La2S3 + Gd2Se3   0.21 ± 0.3 eV
Na2O + BeCl2 ⟶ 2 NaCl + BeO   -5.41 ± 0.1 eV


# Mixtures of solids and their lowest-energy products at 0 K

GaBr3 + 3 Tl -> Ga + 3 TlBr   -1.27 ± 0.14 eV
La2O3 + W: no products of lower energy found
TiCl4 + 2 Ba -> Ti + 2 BaCl2   -9.35 ± 0.14 eV
PtO2 + TiO2: no products of lower energy found


GaBr3 + FeBr2: no products of lower energy found
GeI4 + LiI: no products of lower energy found
ThI4 + LiI: no products of lower energy found
3 PuF4 + 4 Nd → 3 Pu + 4 NdF3   -1299 ± 40 kJ/mol
Tm2Se3 + 2 K → K2Se + 2 TmSe   -121 ± 30 kJ/mol
Pm2Se3 + Bi2Se3: no products of lower energy found
Tb2O3 + Tc: no products of lower energy found
B2S3 + HfS2: no products of lower energy found


GaBr3 + CdBr2: no products of lower energy found

TlF3 + XeF2: no products of lower energy found

Ga2Te3 + 3 Cd -> 2 Ga + 3 CdTe
Formation energies (eV): Ga2Te3 -2.04; Cd 0.00; Ga 0.00; CdTe -1.06.
ΔE = 2×(0.00) + 3×(-1.06) − 1×(-2.04) − 3×(0.00) = -1.14 ± 0.3 eV

3 Sm2Se3 + Ga -> GaSe + 2 Sm3Se4
Formation energies (eV): Sm2Se3 -10.88; Ga 0.00; GaSe -1.42; Sm3Se4 -15.78.
ΔE = 1×(-1.42) + 2×(-15.78) − 3×(-10.88) − 1×(0.00) = -0.34 ± 0.6 eV


10 GaBr3 + 6 Pa ⟶ 7 Ga + 3 GaBr2 + 6 PaBr4   -467 ± 18 kcal/mol
EuS + RuS2: no products of lower energy found